Crystal structure (calculated, machine-learned potential, ±0.03 eV/atom)

### BaSn4O8
Space group P1 (No. 1), 13 atoms in the conventional cell
Cell: a = 5.629 Å, b = 6.444 Å, c = 6.632 Å, α = 99.52 °, β = 114.35 °, γ = 98.06 °
Ba ×1 at 0.9791 0.9616 0.0434; neighbours 8 O at 2.61–3.06 Å
Sn ×1 at 0.4024 0.2871 0.7630; neighbours 5 O at 1.94–2.17 Å
Sn ×1 at 0.6755 0.2865 0.3296; neighbours 4 O at 1.96–2.11 Å, 1 Sn at 2.76 Å
Sn ×1 at 0.2693 0.7268 0.6387; neighbours 5 O at 1.96–2.16 Å
Sn ×1 at 0.6139 0.6981 0.2954; neighbours 4 O at 1.95–2.26 Å, 1 Sn at 2.76 Å
O ×1 at 0.7315 0.2758 0.0332; neighbours 2 Sn at 2.00–2.11 Å, 1 Ba at 2.61 Å
O ×1 at 0.0474 0.4038 0.5851; neighbours 3 Sn at 2.01–2.17 Å
O ×1 at 0.4258 0.2429 0.4761; neighbours 2 Sn at 1.94–2.03 Å, 1 Ba at 2.98 Å
O ×1 at 0.4794 0.6110 0.9136; neighbours 3 Sn at 2.05–2.26 Å, 1 Ba at 3.06 Å
O ×1 at 0.5995 0.7929 0.6025; neighbours 2 Sn at 1.97–2.07 Å, 1 Ba at 2.73 Å
O ×1 at 0.9972 0.7358 0.3391; neighbours 2 Sn at 1.96–2.03 Å, 1 Ba at 2.61 Å
O ×1 at 0.2037 0.0068 0.7695; neighbours 2 Sn at 2.00–2.02 Å, 1 Ba at 2.64 Å
O ×1 at 0.5753 0.9710 0.2108; neighbours 2 Sn at 1.95–1.96 Å, 2 Ba at 2.92–3.06 Å
Volume 210.3 Å³ per formula unit, formation energy -1.817 eV/atom


Crystal structures (±5 kJ/mol per atom)

### TmPd
Space group Pm-3m (No. 221), 2 atoms in the conventional cell
Cell: a = 3.423 Å
Tm ×1 at 0.5000 0.5000 0.5000; neighbours 8 Pd at 2.96 Å, 6 Tm at 3.42 Å
Pd ×1 at 0.0000 0.0000 0.0000; neighbours 8 Tm at 2.96 Å, 6 Pd at 3.42 Å
Volume 40.1 Å³ per formula unit, formation energy -184 kJ/mol

### Li4Ni2Mn5O12
Space group P2_1 (No. 4), 46 atoms in the conventional cell
Cell: a = 5.082 Å, b = 8.738 Å, c = 9.621 Å, β = 100.89 °
Li ×2 at 0.0136 0.9168 0.7619; neighbours 6 O at 2.00–2.29 Å
Li ×2 at 0.4941 0.5896 0.2413; neighbours 6 O at 2.00–2.19 Å
Li ×2 at 0.7497 0.5696 0.9936; neighbours 6 O at 2.03–2.20 Å
Li ×2 at 0.0005 0.5774 0.7604; neighbours 6 O at 2.02–2.30 Å
Mn ×2 at 0.2603 0.9312 0.4968; neighbours 6 O at 1.88–2.16 Å
Mn ×2 at 0.7445 0.9155 0.0002; neighbours 6 O at 1.88–1.99 Å, 1 Mn at 2.81 Å
Mn ×2 at 0.5098 0.7368 0.7584; neighbours 6 O at 1.89–2.36 Å
Mn ×2 at 0.9866 0.7459 0.2390; neighbours 6 O at 1.89–2.30 Å, 1 Mn at 2.81 Å
Mn ×2 at 0.2433 0.5887 0.5000; neighbours 6 O at 1.91–2.14 Å
Ni ×2 at 0.2528 0.7429 0.0044; neighbours 6 O at 2.00–2.18 Å
Ni ×2 at 0.7438 0.7600 0.4902; neighbours 6 O at 2.01–2.26 Å
O ×2 at 0.4009 0.8961 0.8755; neighbours 2 Mn at 1.93 Å, 1 Ni at 2.06 Å, 3 Li at 2.07–2.20 Å
O ×2 at 0.6146 0.9280 0.6046; neighbours 3 Mn at 1.90–2.36 Å, 1 Ni at 2.02 Å, 2 Li at 2.19–2.29 Å
O ×2 at 0.9065 0.9334 0.3940; neighbours 3 Mn at 1.88–2.30 Å, 1 Ni at 2.03 Å, 1 Li at 2.07 Å
O ×2 at 0.6503 0.7523 0.1157; neighbours 2 Mn at 1.89–1.92 Å, 2 Li at 2.10–2.12 Å, 1 Ni at 2.10 Å
O ×2 at 0.3381 0.7413 0.3753; neighbours 3 Mn at 1.91–2.11 Å, 1 Li at 2.11 Å, 1 Ni at 2.15 Å
O ×2 at 0.0856 0.9006 0.1180; neighbours 2 Mn at 1.89–1.91 Å, 2 Li at 2.03–2.09 Å, 1 Ni at 2.04 Å
O ×2 at 0.8532 0.7565 0.8744; neighbours 2 Mn at 1.89–1.99 Å, 3 Li at 2.03–2.13 Å, 1 Ni at 2.18 Å
O ×2 at 0.3633 0.5727 0.8895; neighbours 2 Mn at 1.88–2.13 Å, 1 Ni at 2.00 Å, 2 Li at 2.02 Å
O ×2 at 0.6409 0.6024 0.6224; neighbours 3 Mn at 1.97–2.14 Å, 1 Ni at 2.01 Å, 1 Li at 2.06 Å
O ×2 at 0.1626 0.7560 0.6218; neighbours 3 Mn at 1.96–2.06 Å, 2 Li at 2.18–2.30 Å, 1 Ni at 2.26 Å
O ×2 at 0.8615 0.5986 0.3634; neighbours 3 Mn at 1.94–2.16 Å, 2 Li at 2.01–2.16 Å, 1 Ni at 2.03 Å
O ×2 at 0.1338 0.5678 0.1160; neighbours 2 Mn at 1.91–2.17 Å, 3 Li at 2.00–2.08 Å, 1 Ni at 2.03 Å
Volume 209.7 Å³ per formula unit, formation energy -4356 kJ/mol

### P4SeO6
Space group P2_1/c (No. 14), 44 atoms in the conventional cell
Cell: a = 10.317 Å, b = 6.375 Å, c = 11.707 Å, β = 109.18 °
P ×4 at 0.1597 0.4622 0.2817; neighbours 3 O at 1.62–1.66 Å
P ×4 at 0.0601 0.2388 0.4556; neighbours 3 O at 1.63–1.67 Å
P ×4 at 0.3237 0.1192 0.4264; neighbours 3 O at 1.64–1.67 Å
P ×4 at 0.2954 0.5145 0.5381; neighbours 3 O at 1.59 Å, 1 Se at 2.04 Å
Se ×4 at 0.3956 0.7208 0.6706; neighbours 1 P at 2.04 Å
O ×4 at 0.1783 0.0730 0.4513; neighbours 2 P at 1.63–1.65 Å
O ×4 at 0.2628 0.2630 0.3037; neighbours 2 P at 1.62–1.64 Å
O ×4 at 0.0386 0.3654 0.3285; neighbours 2 P at 1.64 Å
O ×4 at 0.1580 0.4157 0.5501; neighbours 2 P at 1.60–1.67 Å
O ×4 at 0.2430 0.6040 0.4029; neighbours 2 P at 1.60–1.66 Å
O ×4 at 0.3812 0.1872 0.0267; neighbours 2 P at 1.59–1.67 Å
Volume 181.8 Å³ per formula unit, formation energy -1713 kJ/mol

### B6Pb
Space group Pm-3m (No. 221), 7 atoms in the conventional cell
Cell: a = 4.199 Å
B ×6 at 0.7027 0.0000 0.0000; neighbours 5 B at 1.70–1.77 Å
Pb ×1 at 0.5000 0.5000 0.5000
Volume 74.0 Å³ per formula unit, formation energy 117 kJ/mol

### AlTa3Si3S3O24
Space group P1 (No. 1), 102 atoms in the conventional cell
Cell: a = 8.579 Å, b = 8.592 Å, c = 22.171 Å, α = 90.76 °, β = 90.50 °, γ = 119.79 °
Ta: neighbours 6 O at 1.82–2.23 Å
Al: neighbours 5 to 6 O at 1.72–2.23 Å
Si: neighbours 4 O at 1.55–1.68 Å
S: neighbours 4 O at 1.41–1.53 Å
O: neighbours 0 to 1 S at 1.41–1.53 Å, 0 to 1 Al at 1.72–2.23 Å, 0 to 1 Si at 1.55–1.68 Å, 0 to 1 Ta at 1.82–2.23 Å
Volume 472.6 Å³ per formula unit, formation energy -8268 kJ/mol

### Hf6Ir7Al16
Space group Fm-3m (No. 225), 116 atoms in the conventional cell
Cell: a = 12.202 Å
Hf ×24 at 0.3133 0.5000 0.5000; neighbours 8 Al at 2.81–3.14 Å, 5 Ir at 3.15–3.82 Å, 4 Hf at 3.22 Å
Al ×32 at 0.3380 0.3380 0.3380; neighbours 3 Ir at 2.49 Å, 3 Al at 2.76 Å, 3 Hf at 2.81 Å
Al ×32 at 0.6198 0.6198 0.1198; neighbours 4 Ir at 2.53–2.68 Å, 6 Al at 2.76–2.92 Å, 3 Hf at 3.14 Å
Ir ×24 at 0.5000 0.7500 0.2500; neighbours 8 Al at 2.49–2.68 Å, 4 Hf at 3.15 Å
Ir ×4 at 0.0000 0.5000 0.5000; neighbours 8 Al at 2.53 Å, 6 Hf at 3.82 Å
Volume 454.2 Å³ per formula unit, formation energy -2367 kJ/mol

### Mg14TiSiO16
Space group Cm (No. 8), 64 atoms in the conventional cell
Cell: a = 11.951 Å, b = 11.918 Å, c = 4.277 Å, β = 90.00 °
Mg ×4 at 0.2483 0.7491 0.9950; neighbours 6 O at 1.97–2.14 Å
Mg ×4 at 0.8731 0.1273 0.4943; neighbours 6 O at 2.07–2.14 Å
Mg ×4 at 0.1270 0.8726 0.4943; neighbours 6 O at 2.08–2.15 Å
Mg ×4 at 0.1243 0.3758 0.4985; neighbours 6 O at 2.07–2.18 Å
Mg ×4 at 0.8756 0.6237 0.4966; neighbours 6 O at 2.10–2.19 Å
Mg ×2 at 0.2573 0.5000 0.9946; neighbours 6 O at 2.04–2.14 Å
Mg ×4 at 0.9952 0.7495 0.9952; neighbours 6 O at 2.06–2.20 Å
Mg ×2 at 0.7560 0.5000 0.9951; neighbours 6 O at 2.08–2.20 Å
Ti ×2 at 0.5017 0.5000 0.9943; neighbours 6 O at 2.14–2.17 Å
Si ×2 at 0.0214 0.5000 0.0209; neighbours 3 O at 1.64–1.91 Å
O ×4 at 0.3715 0.3732 0.9943; neighbours 5 Mg at 2.04–2.14 Å, 1 Ti at 2.17 Å
O ×4 at 0.1271 0.6201 0.9919; neighbours 1 Si at 1.91 Å, 5 Mg at 2.11–2.20 Å
O ×4 at 0.1259 0.1310 0.9943; neighbours 5 Mg at 2.04–2.20 Å, 1 Ti at 2.16 Å
O ×4 at 0.8663 0.3649 0.9933; neighbours 5 Mg at 1.97–2.16 Å
O ×2 at 0.2496 0.5000 0.4937; neighbours 6 Mg at 2.11–2.14 Å
O ×4 at 0.9997 0.7480 0.4940; neighbours 6 Mg at 2.10–2.14 Å
O ×2 at 0.7509 0.5000 0.4939; neighbours 6 Mg at 2.10–2.14 Å
O ×2 at 0.5001 0.5000 0.4943; neighbours 2 Ti at 2.14 Å, 4 Mg at 2.14 Å
O ×4 at 0.2470 0.7467 0.4938; neighbours 6 Mg at 2.07–2.18 Å
O ×2 at 0.0004 0.5000 0.6422; neighbours 1 Si at 1.64 Å, 4 Mg at 2.18 Å
Volume 304.6 Å³ per formula unit, formation energy -8939 kJ/mol

### TiPb3
Space group C2/m (No. 12), 16 atoms in the conventional cell
Cell: a = 11.128 Å, b = 6.414 Å, c = 5.684 Å, β = 90.27 °
Ti ×4 at 0.3326 0.0000 0.7501; neighbours 12 Pb at 3.21–3.38 Å
Pb ×4 at 0.1713 0.0000 0.2513; neighbours 8 Pb at 3.13–3.42 Å, 4 Ti at 3.21–3.37 Å
Pb ×8 at 0.4151 0.7560 0.2490; neighbours 8 Pb at 3.13–3.42 Å, 4 Ti at 3.21–3.38 Å
Volume 101.4 Å³ per formula unit, formation energy 83 kJ/mol